## Crystal structures (calculated, machine-learned potential, ±3 kJ/mol per atom)

LiBa3IrRuO9
Space group P6_3mc (No. 186), 30 atoms in the conventional cell
Cell: a = 5.755 Å, c = 14.177 Å
Ba ×2; neighbours 12 O at 2.88–2.93 Å
Ba ×2; neighbours 12 O at 2.88–2.94 Å
Ba ×2; neighbours 12 O at 2.88–2.92 Å
Li ×2; neighbours 6 O at 2.09–2.13 Å
Ir ×2; neighbours 6 O at 1.87–2.01 Å
Ru ×2; neighbours 6 O at 1.86–2.08 Å
O ×6; neighbours 1 Ir at 2.01 Å, 1 Ru at 2.08 Å, 4 Ba at 2.88–2.94 Å
O ×6; neighbours 1 Ru at 1.86 Å, 1 Li at 2.09 Å, 4 Ba at 2.88–2.92 Å
O ×6; neighbours 1 Ir at 1.87 Å, 1 Li at 2.13 Å, 4 Ba at 2.88–2.94 Å
Volume 203.3 Å³ per formula unit, formation energy -2959 kJ/mol
Same arrangement of atoms: NaBa3IrRuO9

---

LiBa2TbIrO6
Space group R3m (No. 160), 33 atoms in the conventional cell
Cell: a = 5.810 Å, c = 15.917 Å
Ba ×3; neighbours 9 O at 2.61–3.02 Å
Ba ×3; neighbours 12 O at 2.91–3.39 Å
Li ×3; neighbours 3 O at 1.86 Å
Tb ×3; neighbours 6 O at 2.14–2.37 Å
Ir ×3; neighbours 6 O at 1.99–2.07 Å
O ×9; neighbours 1 Li at 1.86 Å, 1 Ir at 2.07 Å, 1 Tb at 2.37 Å, 3 Ba at 2.61–2.91 Å
O ×9; neighbours 1 Ir at 1.99 Å, 1 Tb at 2.14 Å, 4 Ba at 2.91–3.39 Å
Volume 155.1 Å³ per formula unit, formation energy -2536 kJ/mol

---

LiBa2TbIrO6
Space group Immm (No. 71), 22 atoms in the conventional cell
Cell: a = 5.835 Å, b = 5.963 Å, c = 8.777 Å
Ba ×4; neighbours 12 O at 2.84–3.25 Å
Li ×2; neighbours 4 O at 2.00 Å
Tb ×2; neighbours 6 O at 2.17–2.34 Å
Ir ×2; neighbours 6 O at 2.00–2.05 Å
O ×8; neighbours 1 Li at 2.00 Å, 1 Ir at 2.00 Å, 1 Tb at 2.17 Å, 4 Ba at 2.84–3.25 Å
O ×4; neighbours 1 Ir at 2.05 Å, 1 Tb at 2.34 Å, 4 Ba at 2.93–3.03 Å
Volume 152.7 Å³ per formula unit, formation energy -2603 kJ/mol

---

Ba3LuIrRuO9
Space group P6_3mc (No. 186), 30 atoms in the conventional cell
Cell: a = 5.829 Å, c = 14.368 Å
Ba ×2; neighbours 12 O at 2.89–2.98 Å
Ba ×2; neighbours 12 O at 2.89–3.05 Å
Ba ×2; neighbours 12 O at 2.92–2.95 Å
Lu ×2; neighbours 6 O at 2.13–2.18 Å
Ir ×2; neighbours 6 O at 1.96–2.02 Å, 1 Ru at 2.50 Å
Ru ×2; neighbours 6 O at 1.92–2.01 Å, 1 Ir at 2.50 Å
O ×6; neighbours 1 Ru at 1.92 Å, 1 Lu at 2.18 Å, 4 Ba at 2.92–3.05 Å
O ×6; neighbours 1 Ir at 1.96 Å, 1 Lu at 2.13 Å, 4 Ba at 2.92–2.98 Å
O ×6; neighbours 1 Ru at 2.01 Å, 1 Ir at 2.02 Å, 4 Ba at 2.89–2.92 Å
Volume 211.4 Å³ per formula unit, formation energy -3542 kJ/mol
Same arrangement of atoms: Ba3DyIrRuO9, Ba3YIrRuO9, Ba3TbIrRuO9, Ba3ErRuIrO9

---

Ba6MgIr6O18
Space group P1 (No. 1), 31 atoms in the conventional cell
Cell: a = 5.616 Å, b = 5.752 Å, c = 14.779 Å, α = 88.19 °, β = 89.84 °, γ = 60.87 °
Ba ×1; neighbours 12 O at 2.62–3.59 Å
Ba ×1; neighbours 12 O at 2.60–3.31 Å
Ba ×1; neighbours 12 O at 2.69–3.45 Å
Ba ×1; neighbours 11 O at 2.77–3.16 Å
Ba ×1; neighbours 12 O at 2.65–3.33 Å
Ba ×1; neighbours 11 O at 2.43–3.32 Å
Mg ×1; neighbours 5 O at 1.95–2.04 Å
Ir ×1; neighbours 6 O at 1.95–2.03 Å
Ir ×1; neighbours 6 O at 1.92–2.17 Å
Ir ×1; neighbours 6 O at 1.99–2.06 Å
Ir ×1; neighbours 6 O at 1.97–2.17 Å
Ir ×1; neighbours 6 O at 1.98–2.06 Å
Ir ×1; neighbours 6 O at 2.01–2.15 Å
O ×1; neighbours 1 Mg at 2.01 Å, 2 Ir at 2.16 Å, 4 Ba at 2.80–3.32 Å
O ×1; neighbours 2 Ir at 2.00–2.03 Å, 4 Ba at 2.65–3.19 Å
O ×1; neighbours 1 Mg at 2.02 Å, 2 Ir at 2.06–2.14 Å, 4 Ba at 2.84–3.59 Å
O ×1; neighbours 2 Ir at 2.01–2.03 Å, 4 Ba at 2.67–3.14 Å
O ×1; neighbours 2 Ir at 2.03–2.06 Å, 4 Ba at 2.60–3.45 Å
O ×1; neighbours 2 Ir at 1.92–1.97 Å, 3 Ba at 2.76–2.85 Å
O ×1; neighbours 2 Ir at 2.02–2.05 Å, 4 Ba at 2.63–3.33 Å
O ×1; neighbours 1 Mg at 1.95 Å, 2 Ir at 2.12–2.15 Å, 3 Ba at 2.62–2.82 Å
O ×1; neighbours 1 Mg at 1.99 Å, 2 Ir at 2.17 Å, 4 Ba at 2.89–3.23 Å
O ×1; neighbours 2 Ir at 1.95–2.01 Å, 4 Ba at 2.84–3.03 Å
O ×1; neighbours 1 Mg at 2.04 Å, 2 Ir at 2.07–2.15 Å, 4 Ba at 2.77–3.53 Å
O ×1; neighbours 2 Ir at 1.96–2.01 Å, 4 Ba at 2.80–3.00 Å
O ×1; neighbours 2 Ir at 2.06 Å, 4 Ba at 2.79–2.88 Å
O ×1; neighbours 2 Ir at 2.03–2.12 Å, 4 Ba at 2.43–2.83 Å
O ×1; neighbours 2 Ir at 1.98–2.02 Å, 4 Ba at 2.80–3.03 Å
O ×1; neighbours 2 Ir at 2.01 Å, 4 Ba at 2.76–3.01 Å
O ×1; neighbours 2 Ir at 1.99–2.05 Å, 4 Ba at 2.67–3.01 Å
O ×1; neighbours 2 Ir at 2.01–2.04 Å, 4 Ba at 2.63–3.05 Å
Volume 416.7 Å³ per formula unit, formation energy -5297 kJ/mol

---

Ba3MgIr2O9
Space group P6_3/mmc (No. 194), 30 atoms in the conventional cell
Cell: a = 5.738 Å, c = 14.206 Å
Ba ×4; neighbours 12 O at 2.87–2.93 Å
Ba ×2; neighbours 12 O at 2.87–2.92 Å
Mg ×2; neighbours 6 O at 2.07 Å
Ir ×4; neighbours 6 O at 1.92–2.02 Å
O ×12; neighbours 1 Ir at 1.92 Å, 1 Mg at 2.07 Å, 4 Ba at 2.87–2.92 Å
O ×6; neighbours 2 Ir at 2.02 Å, 4 Ba at 2.87–2.93 Å
Volume 202.5 Å³ per formula unit, formation energy -3113 kJ/mol
Same arrangement of atoms: Ba3NiIr2O9, Ba3ZnSb2O9, Ba3CoSb2O9, LiBa3Ir2O9